Crystal structures (calculated, ±5 kJ/mol per atom)

### Bi3Te2Cl10
Space group P-1 (No. 2), 30 atoms in the conventional cell
Cell: a = 6.890 Å, b = 8.532 Å, c = 14.708 Å, α = 88.90 °, β = 84.55 °, γ = 89.01 °
Bi ×2 at 0.0462 0.2728 0.0496; neighbours 7 Cl at 2.58–3.10 Å
Bi ×2 at 0.4627 0.4586 0.2812; neighbours 6 Cl at 2.46–3.13 Å
Bi ×2 at 0.5526 0.9533 0.1552; neighbours 8 Cl at 2.46–3.36 Å
Te ×2 at 0.0580 0.8165 0.5686; neighbours 2 Te at 2.69 Å
Te ×2 at 0.2169 0.1010 0.5424; neighbours 2 Te at 2.69 Å
Cl ×2 at 0.1156 0.5548 0.0956; neighbours 2 Bi at 2.58–2.87 Å
Cl ×2 at 0.1891 0.2150 0.2036; neighbours 3 Bi at 2.59–3.36 Å
Cl ×2 at 0.2479 0.4707 0.4305; neighbours 1 Bi at 2.53 Å
Cl ×2 at 0.2376 0.9655 0.0204; neighbours 4 Bi at 2.91–3.10 Å
Cl ×2 at 0.1237 0.0949 0.7909; neighbours 1 Bi at 2.46 Å
Cl ×2 at 0.3029 0.6945 0.8697; neighbours 3 Bi at 2.59–3.19 Å
Cl ×2 at 0.4557 0.8277 0.6614; neighbours 2 Bi at 2.64–3.31 Å
Cl ×2 at 0.2284 0.4610 0.6640; neighbours 1 Bi at 2.46 Å
Cl ×2 at 0.3641 0.7942 0.2886; neighbours 2 Bi at 2.62–2.93 Å
Cl ×2 at 0.5944 0.6871 0.0764; neighbours 2 Bi at 2.57–2.97 Å
Volume 430.2 Å³ per formula unit, formation energy -1232 kJ/mol

### Ho6N8O33
Space group P1 (No. 1), 47 atoms in the conventional cell
Cell: a = 8.667 Å, b = 9.169 Å, c = 9.430 Å, α = 113.47 °, β = 94.91 °, γ = 108.44 °
Ho ×1 at 0.7702 0.6050 0.7558; neighbours 8 O at 2.15–2.56 Å
Ho ×1 at 0.2329 0.3722 0.2545; neighbours 9 O at 2.22–2.64 Å
Ho ×1 at 0.4278 0.1592 0.4189; neighbours 7 O at 2.18–2.48 Å
Ho ×1 at 0.6649 0.8907 0.5596; neighbours 7 O at 2.12–2.42 Å
Ho ×1 at 0.7216 0.4949 0.3685; neighbours 8 O at 2.16–2.82 Å
Ho ×1 at 0.2429 0.5017 0.6599; neighbours 9 O at 2.15–2.64 Å
N ×1 at 0.1011 0.8452 0.4511; neighbours 3 O at 1.22–1.27 Å
N ×1 at 0.9385 0.1390 0.4834; neighbours 3 O at 1.20–1.28 Å
N ×1 at 0.7696 0.5183 0.0121; neighbours 3 O at 1.24–1.26 Å
N ×1 at 0.1965 0.4659 0.0044; neighbours 3 O at 1.24–1.25 Å
N ×1 at 0.1264 0.7732 0.8158; neighbours 3 O at 1.22–1.31 Å
N ×1 at 0.8702 0.2370 0.1819; neighbours 3 O at 1.21–1.29 Å
N ×1 at 0.4948 0.8662 0.2103; neighbours 3 O at 1.20–1.31 Å
N ×1 at 0.5209 0.0956 0.7705; neighbours 3 O at 1.19–1.30 Å
O ×1 at 0.6660 0.3805 0.5286; neighbours 3 Ho at 2.15–2.18 Å
O ×1 at 0.2656 0.6181 0.4802; neighbours 1 O at 1.44 Å, 2 Ho at 2.32 Å
O ×1 at 0.7213 0.4607 0.1057; neighbours 1 N at 1.24 Å, 1 Ho at 2.37 Å
O ×1 at 0.1773 0.5071 0.8961; neighbours 1 N at 1.24 Å, 1 Ho at 2.33 Å
O ×1 at 0.5125 0.7361 0.1290; neighbours 1 N at 1.20 Å
O ×1 at 0.4534 0.1735 0.8579; neighbours 1 N at 1.19 Å
O ×1 at 0.9686 0.7172 0.3648; neighbours 1 N at 1.26 Å, 1 Ho at 2.46 Å
O ×1 at 0.9784 0.2988 0.5608; neighbours 1 N at 1.26 Å, 1 Ho at 2.27 Å
O ×1 at 0.7618 0.7197 0.5963; neighbours 3 Ho at 2.12–2.21 Å
O ×1 at 0.2675 0.3054 0.4533; neighbours 3 Ho at 2.15–2.22 Å
O ×1 at 0.5241 0.6558 0.8030; neighbours 1 O at 1.35 Å, 2 Ho at 2.35–2.36 Å
O ×1 at 0.4483 0.2843 0.2527; neighbours 3 Ho at 2.25–2.35 Å
O ×1 at 0.7931 0.4222 0.8836; neighbours 1 N at 1.26 Å, 1 Ho at 2.47 Å
O ×1 at 0.1533 0.5340 0.1297; neighbours 1 N at 1.25 Å, 1 Ho at 2.44 Å
O ×1 at 0.3998 0.9248 0.1646; neighbours 1 N at 1.25 Å, 1 Ho at 2.43 Å
O ×1 at 0.5945 0.0071 0.8008; neighbours 1 N at 1.28 Å, 1 Ho at 2.32 Å
O ×1 at 0.4883 0.4925 0.7795; neighbours 1 O at 1.35 Å, 2 Ho at 2.36–2.40 Å
O ×1 at 0.4933 0.6192 0.3610; neighbours 1 O at 1.49 Å, 3 Ho at 2.32–2.59 Å
O ×1 at 0.1465 0.8928 0.5935; neighbours 1 N at 1.22 Å
O ×1 at 0.9191 0.0673 0.3413; neighbours 1 N at 1.20 Å
O ×1 at 0.2583 0.3560 0.9919; neighbours 1 N at 1.25 Å, 1 Ho at 2.45 Å
O ×1 at 0.7903 0.6684 0.0372; neighbours 1 N at 1.25 Å, 1 Ho at 2.46 Å
O ×1 at 0.4406 0.6435 0.5127; neighbours 2 O at 1.44–1.49 Å, 3 Ho at 2.32–2.64 Å
O ×1 at 0.1876 0.9243 0.3825; neighbours 1 N at 1.27 Å, 1 Ho at 2.35 Å
O ×1 at 0.9177 0.0547 0.5653; neighbours 1 N at 1.28 Å, 1 Ho at 2.21 Å
O ×1 at 0.0331 0.6177 0.7058; neighbours 1 N at 1.31 Å, 2 Ho at 2.34–2.37 Å
O ×1 at 0.9520 0.3867 0.2994; neighbours 1 N at 1.29 Å, 2 Ho at 2.52–2.54 Å
O ×1 at 0.0532 0.8592 0.8949; neighbours 1 N at 1.23 Å, 1 Ho at 2.56 Å
O ×1 at 0.9553 0.1675 0.0974; neighbours 1 N at 1.26 Å, 1 Ho at 2.41 Å
O ×1 at 0.5772 0.9595 0.3600; neighbours 1 N at 1.31 Å, 2 Ho at 2.35–2.48 Å
O ×1 at 0.5269 0.0926 0.6322; neighbours 1 N at 1.30 Å, 2 Ho at 2.42–2.48 Å
O ×1 at 0.2777 0.8166 0.8331; neighbours 1 N at 1.22 Å, 1 Ho at 2.59 Å
O ×1 at 0.7190 0.1722 0.1585; neighbours 1 N at 1.21 Å, 1 Ho at 2.82 Å
Volume 632.6 Å³ per formula unit, formation energy -5968 kJ/mol

### NaBa3
Space group I4/mmm (No. 139), 8 atoms in the conventional cell
Cell: a = 5.958 Å, c = 13.100 Å
Ba ×4 at 0.0000 0.5000 0.2500; neighbours 8 Ba at 4.21–4.43 Å, 4 Na at 4.43 Å
Ba ×2 at 0.5000 0.5000 0.0000; neighbours 4 Na at 4.21 Å, 8 Ba at 4.43 Å
Na ×2 at 0.5000 0.5000 0.5000; neighbours 12 Ba at 4.21–4.43 Å
Volume 232.5 Å³ per formula unit, formation energy 23 kJ/mol

---

Crystal structures (±1.2 kcal/mol per atom)

GdCrTeO6
Space group P-31c (No. 163), 18 atoms in the conventional cell
Cell: a = 5.114 Å, c = 9.828 Å
Gd ×2 at 0.0000 0.0000 0.5000
Cr ×2 at 0.3333 0.6667 0.2500
Te ×2 at 0.3333 0.6667 0.7500
O ×12 at 0.6404 0.6309 0.3585
Volume 111.3 Å³ per formula unit, formation energy -491 kcal/mol
Same arrangement of atoms: YCrTeO6, ErCrTeO6, TbCrTeO6, LiCaVF6

Mg3Yb7Si8
Space group P2_1 (No. 4), 36 atoms in the conventional cell
Cell: a = 7.574 Å, b = 6.977 Å, c = 14.412 Å, β = 90.08 °
Yb ×2 at 0.9333 0.0128 0.3423
Yb ×2 at 0.5682 0.9859 0.8478
Yb ×2 at 0.5696 0.9853 0.1531
Yb ×2 at 0.9322 0.0152 0.6557
Yb ×2 at 0.5702 0.6757 0.3738
Yb ×2 at 0.5724 0.6751 0.6269
Yb ×2 at 0.9313 0.3258 0.1215
Mg ×2 at 0.2660 0.1527 0.0014
Mg ×2 at 0.2299 0.8462 0.5007
Mg ×2 at 0.9334 0.3224 0.8741
Si ×2 at 0.8440 0.0292 0.9970
Si ×2 at 0.6573 0.9765 0.4995
Si ×2 at 0.2187 0.1559 0.7891
Si ×2 at 0.2817 0.8443 0.2831
Si ×2 at 0.2805 0.8472 0.7156
Si ×2 at 0.2182 0.1485 0.2094
Si ×2 at 0.6220 0.2727 0.0010
Si ×2 at 0.8763 0.7285 0.5000
Volume 380.8 Å³ per formula unit, formation energy -205 kcal/mol

Rb2SnI6
Space group Fm-3m (No. 225), 36 atoms in the conventional cell
Cell: a = 11.406 Å
Rb ×8 at 0.2500 0.7500 0.2500
Sn ×4 at 0.0000 0.5000 0.0000
I ×24 at 0.0000 0.0000 0.7485
Volume 371.0 Å³ per formula unit, formation energy -208 kcal/mol
Same arrangement of atoms: Rb2PbCl6, K2TeBr6, Cs2WCl6, Cs2ZrCl6

Na3Cu2Mo3O12
Space group C2 (No. 5), 80 atoms in the conventional cell
Cell: a = 12.118 Å, b = 13.737 Å, c = 6.945 Å, β = 111.13 °
Na ×2 at 0.0000 0.2288 0.5000
Na ×2 at 0.0000 0.7707 0.0000
Na ×4 at 0.5040 0.5019 0.7446
Na ×2 at 0.0000 0.5340 0.5000
Na ×2 at 0.0000 0.4820 0.0000
Cu ×4 at 0.2100 0.3357 0.3581
Cu ×4 at 0.7911 0.6484 0.1270
Mo ×2 at 0.0000 0.7834 0.5000
Mo ×2 at 0.0000 0.2170 0.0000
Mo ×4 at 0.7734 0.6085 0.6323
Mo ×4 at 0.2286 0.3913 0.8612
O ×4 at 0.7903 0.6738 0.4235
O ×4 at 0.2081 0.3275 0.0691
O ×4 at 0.1807 0.3268 0.6230
O ×4 at 0.8280 0.6739 0.8666
O ×4 at 0.6220 0.5827 0.5657
O ×4 at 0.3783 0.4212 0.9332
O ×4 at 0.8804 0.8661 0.4741
O ×4 at 0.1085 0.1364 0.9862
O ×4 at 0.9716 0.7095 0.2815
O ×4 at 0.0461 0.2909 0.2309
O ×4 at 0.1437 0.4985 0.3335
O ×4 at 0.8561 0.4992 0.1739
Volume 269.6 Å³ per formula unit, formation energy -851 kcal/mol

B6Sn
Space group Pm-3m (No. 221), 7 atoms in the conventional cell
Cell: a = 4.180 Å
Sn ×1 at 0.0000 0.0000 0.0000
B ×6 at 0.2022 0.5000 0.5000
Volume 73.0 Å³ per formula unit, formation energy 32 kcal/mol
Same arrangement of atoms: B6Bi, B6Si

Na2MgTiP2SO12
Space group Cc (No. 9), 76 atoms in the conventional cell
Cell: a = 14.945 Å, b = 8.659 Å, c = 8.771 Å, β = 125.40 °
Na ×4 at 0.8138 0.0721 0.7403
Na ×4 at 0.2326 0.2341 0.4874
Mg ×4 at 0.1059 0.2487 0.0650
Ti ×4 at 0.9011 0.7550 0.9404
P ×4 at 0.0009 0.9570 0.7511
P ×4 at 0.6531 0.8950 0.7674
S ×4 at 0.3575 0.9059 0.7477
O ×4 at 0.5601 0.5616 0.9149
O ×4 at 0.4622 0.8562 0.9083
O ×4 at 0.6671 0.8583 0.9461
O ×4 at 0.4217 0.4425 0.0681
O ×4 at 0.5386 0.1738 0.0968
O ×4 at 0.3449 0.1334 0.0715
O ×4 at 0.0718 0.1482 0.2302
O ×4 at 0.6609 0.9335 0.2464
O ×4 at 0.2710 0.1688 0.2520
O ×4 at 0.9158 0.8583 0.7617
O ×4 at 0.3466 0.0755 0.7490
O ×4 at 0.7414 0.8136 0.7555
Volume 231.3 Å³ per formula unit, formation energy -1123 kcal/mol

LiNi2S2
Space group Pnnm (No. 58), 10 atoms in the conventional cell
Cell: a = 6.044 Å, b = 6.633 Å, c = 3.454 Å
Li ×2 at 0.0000 0.5000 0.5000
Ni ×4 at 0.8598 0.8632 0.5000
S ×4 at 0.2279 0.8121 0.5000
Volume 69.2 Å³ per formula unit, formation energy -82 kcal/mol

CoLaO3
Space group Pnma (No. 62), 20 atoms in the conventional cell
Cell: a = 5.336 Å, b = 7.577 Å, c = 5.418 Å
La ×4 at 0.5194 0.2500 0.4968
Co ×4 at 0.5000 0.5000 0.0000
O ×8 at 0.2276 0.5344 0.7719
O ×4 at 0.9980 0.2500 0.5635
Volume 54.8 Å³ per formula unit, formation energy -294 kcal/mol